# Relaxed crystal structures (computed, machine-learned potential, ±1.2 kcal/mol per atom)

Ag2Mo2O7
Space group P-1 (No. 2), 22 atoms in the conventional cell
Cell: a = 6.068 Å, b = 7.466 Å, c = 7.653 Å, α = 110.44 °, β = 93.32 °, γ = 113.57 °
Ag ×2; neighbours 6 O at 2.26–2.66 Å
Ag ×2; neighbours 5 O at 2.31–2.74 Å
Mo ×2; neighbours 6 O at 1.73–2.24 Å
Mo ×2; neighbours 6 O at 1.72–2.28 Å
O ×2; neighbours 1 Mo at 1.75 Å, 3 Ag at 2.41–2.66 Å
O ×2; neighbours 3 Mo at 1.94–2.17 Å
O ×2; neighbours 2 Mo at 1.83–2.24 Å, 2 Ag at 2.26–2.74 Å
O ×2; neighbours 3 Mo at 1.91–2.28 Å, 1 Ag at 2.44 Å
O ×2; neighbours 1 Mo at 1.74 Å, 2 Ag at 2.31–2.52 Å
O ×2; neighbours 1 Mo at 1.72 Å, 1 Ag at 2.45 Å
O ×2; neighbours 1 Mo at 1.73 Å, 2 Ag at 2.32–2.38 Å
Volume 144.9 Å³ per formula unit, formation energy −387 kcal/mol

CaSmMnSnO6
Space group P1 (No. 1), 10 atoms in the conventional cell
Cell: a = 5.367 Å, b = 5.458 Å, c = 5.849 Å, α = 62.21 °, β = 64.76 °, γ = 62.11 °
Ca ×1; neighbours 6 O at 2.23–2.52 Å
Sm ×1; neighbours 6 O at 2.23–2.53 Å
Mn ×1; neighbours 6 O at 1.94–2.28 Å
Sn ×1; neighbours 6 O at 2.00–2.17 Å
O ×1; neighbours 1 Mn at 1.97 Å, 1 Sn at 2.17 Å, 1 Sm at 2.25 Å, 1 Ca at 2.48 Å
O ×1; neighbours 1 Mn at 1.97 Å, 1 Sn at 2.05 Å, 1 Ca at 2.27 Å, 1 Sm at 2.42 Å
O ×1; neighbours 1 Mn at 2.00 Å, 1 Sn at 2.08 Å, 1 Ca at 2.28 Å, 1 Sm at 2.53 Å
O ×1; neighbours 1 Mn at 1.94 Å, 1 Sn at 2.11 Å, 1 Sm at 2.28 Å, 1 Ca at 2.52 Å
O ×1; neighbours 1 Sn at 2.00 Å, 1 Ca at 2.23 Å, 1 Mn at 2.28 Å, 1 Sm at 2.33 Å
O ×1; neighbours 1 Sn at 2.05 Å, 1 Mn at 2.20 Å, 1 Sm at 2.23 Å, 1 Ca at 2.39 Å
Volume 129.1 Å³ per formula unit, formation energy −622 kcal/mol

SnSb
Space group Pm-3m (No. 221), 2 atoms in the conventional cell
Cell: a = 3.733 Å
Sn ×1; neighbours 8 Sb at 3.23 Å
Sb ×1; neighbours 8 Sn at 3.23 Å
Volume 52.0 Å³ per formula unit, formation energy 6 kcal/mol

Al8Ta6O27F
Space group P1 (No. 1), 42 atoms in the conventional cell
Cell: a = 7.357 Å, b = 8.628 Å, c = 8.628 Å, α = 95.18 °, β = 115.23 °, γ = 115.23 °
Ta ×1; neighbours 6 O at 1.89–2.09 Å
Ta ×1; neighbours 6 O at 1.90–2.09 Å
Ta ×1; neighbours 6 O at 1.89–2.10 Å
Ta ×1; neighbours 6 O at 1.89–2.08 Å
Ta ×1; neighbours 6 O at 1.89–2.09 Å
Ta ×1; neighbours 6 O at 1.89–2.09 Å
Al ×1; neighbours 6 O at 1.87–1.90 Å
Al ×1; neighbours 6 O at 1.87–1.90 Å
Al ×1; neighbours 6 O at 1.82–1.98 Å
Al ×1; neighbours 5 O at 1.82–1.95 Å, 1 F at 1.95 Å
Al ×1; neighbours 6 O at 1.82–1.98 Å
Al ×1; neighbours 5 O at 1.82–1.95 Å, 1 F at 1.95 Å
Al ×1; neighbours 6 O at 1.82–1.99 Å
Al ×1; neighbours 5 O at 1.82–1.95 Å, 1 F at 1.95 Å
O ×1; neighbours 3 Ta at 2.05 Å
O ×1; neighbours 3 Ta at 2.05 Å
O ×1; neighbours 2 Al at 1.87–1.98 Å, 1 Ta at 1.93 Å
O ×1; neighbours 2 Al at 1.86–1.95 Å, 1 Ta at 1.94 Å
O ×1; neighbours 2 Al at 1.87–1.98 Å, 1 Ta at 1.93 Å
O ×1; neighbours 2 Al at 1.85–1.95 Å, 1 Ta at 1.94 Å
O ×1; neighbours 2 Al at 1.87–1.99 Å, 1 Ta at 1.93 Å
O ×1; neighbours 2 Al at 1.85–1.95 Å, 1 Ta at 1.94 Å
O ×1; neighbours 2 Al at 1.82–1.88 Å, 1 Ta at 1.96 Å
O ×1; neighbours 2 Al at 1.82–1.87 Å, 1 Ta at 1.96 Å
O ×1; neighbours 2 Al at 1.82–1.87 Å, 1 Ta at 1.96 Å
O ×1; neighbours 2 Al at 1.82–1.87 Å, 1 Ta at 1.96 Å
O ×1; neighbours 2 Al at 1.82–1.87 Å, 1 Ta at 1.96 Å
O ×1; neighbours 2 Al at 1.82–1.87 Å, 1 Ta at 1.96 Å
O ×1; neighbours 2 Al at 1.89–1.92 Å, 1 Ta at 1.89 Å
O ×1; neighbours 1 Ta at 1.89 Å, 2 Al at 1.90–1.92 Å
O ×1; neighbours 2 Al at 1.89–1.92 Å, 1 Ta at 1.89 Å
O ×1; neighbours 1 Ta at 1.90 Å, 2 Al at 1.90–1.92 Å
O ×1; neighbours 1 Ta at 1.89 Å, 2 Al at 1.89–1.92 Å
O ×1; neighbours 1 Ta at 1.89 Å, 2 Al at 1.90–1.92 Å
O ×1; neighbours 1 Al at 1.88 Å, 2 Ta at 2.02–2.09 Å
O ×1; neighbours 1 Al at 1.87 Å, 2 Ta at 2.01–2.09 Å
O ×1; neighbours 1 Al at 1.88 Å, 2 Ta at 2.01–2.10 Å
O ×1; neighbours 1 Al at 1.87 Å, 2 Ta at 2.01–2.08 Å
O ×1; neighbours 1 Al at 1.87 Å, 2 Ta at 2.01–2.09 Å
O ×1; neighbours 1 Al at 1.88 Å, 2 Ta at 2.01–2.09 Å
O ×1; neighbours 3 Al at 1.92 Å
F ×1; neighbours 3 Al at 1.95 Å
Volume 422.7 Å³ per formula unit, formation energy −3121 kcal/mol

SmH7B7O17
Space group P-1 (No. 2), 64 atoms in the conventional cell
Cell: a = 6.811 Å, b = 7.116 Å, c = 13.257 Å, α = 105.21 °, β = 91.97 °, γ = 100.84 °
Sm ×2; neighbours 10 O at 2.40–3.16 Å
B ×2; neighbours 3 O at 1.35–1.38 Å
B ×2; neighbours 3 O at 1.35–1.40 Å
B ×2; neighbours 4 O at 1.46 Å
B ×2; neighbours 4 O at 1.44–1.51 Å
B ×2; neighbours 4 O at 1.43–1.52 Å
B ×2; neighbours 4 O at 1.45–1.48 Å
B ×2; neighbours 3 O at 1.35–1.38 Å
H ×2; neighbours 1 O at 0.99 Å
H ×2; neighbours 1 O at 0.97 Å
H ×2; neighbours 1 O at 0.97 Å
H ×2; neighbours 1 O at 0.97 Å
H ×2; neighbours 1 O at 0.98 Å
H ×2; neighbours 1 O at 0.97 Å
H ×2; neighbours 1 O at 0.96 Å
O ×2; neighbours 1 H at 0.97 Å, 1 B at 1.37 Å
O ×2; neighbours 1 H at 0.96 Å, 1 B at 1.35 Å
O ×2; neighbours 1 H at 0.97 Å, 1 B at 1.35 Å
O ×2; neighbours 1 H at 0.98 Å, 1 B at 1.36 Å
O ×2; neighbours 1 H at 0.99 Å, 2 B at 1.51 Å
O ×2; neighbours 2 B at 1.35–1.46 Å
O ×2; neighbours 2 B at 1.35–1.45 Å
O ×2; neighbours 1 B at 1.38 Å
O ×2; neighbours 1 H at 0.97 Å, 1 B at 1.47 Å, 1 Sm at 2.46 Å
O ×2; neighbours 1 H at 0.97 Å, 1 B at 1.46 Å, 1 Sm at 2.44 Å
O ×2; neighbours 2 B at 1.45–1.48 Å, 2 Sm at 2.44–3.16 Å
O ×2; neighbours 2 B at 1.45–1.47 Å, 2 Sm at 2.43–3.14 Å
O ×2; neighbours 2 B at 1.43–1.48 Å, 1 Sm at 2.40 Å
O ×2; neighbours 2 B at 1.44–1.48 Å, 1 Sm at 2.46 Å
O ×2; neighbours 2 B at 1.38–1.46 Å, 1 Sm at 2.42 Å
O ×2; neighbours 2 B at 1.40–1.46 Å, 1 Sm at 2.42 Å
O ×2
Volume 303.3 Å³ per formula unit, formation energy −1520 kcal/mol

NaPd3Ge2
Space group Imma (No. 74), 24 atoms in the conventional cell
Cell: a = 7.266 Å, b = 9.903 Å, c = 5.738 Å
Na ×4; neighbours 12 Pd at 3.13–3.68 Å, 6 Ge at 3.20–3.46 Å, 2 Na at 3.66 Å
Ge ×8; neighbours 6 Pd at 2.45–2.54 Å, 1 Ge at 2.66 Å, 3 Na at 3.20–3.46 Å
Pd ×8; neighbours 4 Ge at 2.45–2.54 Å, 5 Pd at 2.88–2.95 Å, 4 Na at 3.13–3.68 Å
Pd ×4; neighbours 4 Ge at 2.50 Å, 4 Pd at 2.88 Å, 4 Na at 3.22–3.58 Å
Volume 103.2 Å³ per formula unit, formation energy −71 kcal/mol